MgCu3AsS4 polymorphs (calculated, from a machine-learned potential, ±1.4 kcal/mol)

a) P-43m, 171.0 Å³ per formula unit, energy above the lowest 31.5 kcal/mol; a = 5.550 Å
   Mg: 4 S at 2.38 Å
   Cu: 4 S at 2.39 Å
   As: 4 S at 2.43 Å
   S: 1 Mg at 2.38 Å, 3 Cu at 2.39 Å, 1 As at 2.43 Å
b) P-42m, 169.3 Å³ per formula unit, energy above the lowest 29.8 kcal/mol; a = 5.377 Å, c = 5.856 Å
   Mg: 4 S at 2.43 Å
   Cu: 4 S at 2.36 Å
   As: 4 S at 2.51 Å
   S: 3 Cu at 2.36 Å, 1 Mg at 2.43 Å, 1 As at 2.51 Å
c) P1, 182.8 Å³ per formula unit, energy above the lowest 0.0 kcal/mol; a = 4.360 Å, b = 6.700 Å, c = 6.922 Å, α = 68.1 °, β = 79.3 °, γ = 79.4 °
   Mg: 4 S at 2.36–2.49 Å
   Cu: 2 to 3 S at 2.18–2.32 Å
   As: 3 S at 2.25–2.34 Å
   S: 1 to 3 Cu at 2.18–2.32 Å, 0 to 1 As at 2.25–2.34 Å, 0 to 2 Mg at 2.36–2.49 Å

---

MgCu3Mn3O8 polymorphs (±10 kJ/mol)

A) P1, 160.3 Å³ per formula unit, energy above the lowest 36.9 kJ/mol; a = 5.815 Å, b = 5.824 Å, c = 6.078 Å, α = 89.6 °, β = 64.7 °, γ = 62.5 °
   Mg: 6 O at 2.06–2.13 Å
   Mn: 5 to 6 O at 1.85–2.25 Å
   Cu: 2 to 6 O at 1.83–2.33 Å
   O: 1 to 3 Mn at 1.85–2.25 Å, 0 to 1 Mg at 2.06–2.13 Å, 0 to 2 Cu at 1.83–2.33 Å

B) P-1, 168.0 Å³ per formula unit, energy above the lowest 0.0 kJ/mol; a = 5.831 Å, b = 5.912 Å, c = 5.985 Å, α = 77.8 °, β = 60.9 °, γ = 68.9 °
   Mg: 6 O at 2.00–2.18 Å
   Mn: 6 O at 1.89–2.19 Å
   Cu: 2 O at 1.83–1.93 Å
   O: 0 to 1 Cu at 1.83–1.93 Å, 2 to 3 Mn at 1.89–2.19 Å, 0 to 1 Mg at 2.00–2.18 Å

C) P1, 160.8 Å³ per formula unit, energy above the lowest 25.9 kJ/mol; a = 5.218 Å, b = 5.992 Å, c = 6.031 Å, α = 60.5 °, β = 83.1 °, γ = 78.4 °
   Mg: 5 O at 1.97–2.12 Å
   Mn: 6 O at 1.86–2.62 Å
   Cu: 3 to 5 O at 1.88–2.29 Å
   O: 2 to 3 Mn at 1.86–2.62 Å, 0 to 2 Cu at 1.88–2.29 Å, 0 to 1 Mg at 1.97–2.12 Å

---

MgCu3Mn4O12 polymorphs (±13 kJ/mol)

a) Cm, 182.6 Å³ per formula unit, relative energy 0.0 kJ/mol; a = 10.088 Å, b = 7.143 Å, c = 7.149 Å, β = 134.9 °
   Mg: 6 O at 2.21–2.40 Å
   Mn: 6 O at 1.87–1.91 Å
   Cu: 4 O at 1.92–1.93 Å
   O: 2 Mn at 1.87–1.91 Å, 1 Cu at 1.92–1.93 Å, 0 to 1 Mg at 2.21–2.40 Å
b) Cm, 193.6 Å³ per formula unit, relative energy 391.0 kJ/mol; a = 10.033 Å, b = 7.312 Å, c = 7.273 Å, β = 133.5 °
   Mg: 7 O at 1.94–2.38 Å
   Mn: 6 O at 1.85–2.00 Å, 0 to 1 Cu at 2.41 Å
   Cu: 4 to 5 O at 1.89–2.18 Å, 0 to 2 Mn at 2.41 Å
   O: 2 Mn at 1.85–2.00 Å, 0 to 2 Cu at 1.89–2.18 Å, 0 to 1 Mg at 1.94–2.38 Å
c) Im-3, 182.1 Å³ per formula unit, relative energy 1.6 kJ/mol; a = 7.141 Å
   Mg: 12 O at 2.49 Å
   Mn: 6 O at 1.89 Å
   Cu: 4 O at 1.92 Å
   O: 2 Mn at 1.89 Å, 1 Cu at 1.92 Å, 1 Mg at 2.49 Å

---

MgCu3Ti4O12 polymorphs (±3 kcal/mol)

a) Im-3, 196.9 Å³ per formula unit, relative energy 4.7 kcal/mol
   Mg: 12 O at 2.56 Å
   Ti: 6 O at 1.94 Å
   Cu: 4 O at 1.95 Å
   O: 2 Ti at 1.94 Å, 1 Cu at 1.95 Å, 1 Mg at 2.56 Å

b) Cm, 198.8 Å³ per formula unit, relative energy 0.0 kcal/mol
   Mg: 6 O at 2.04–2.37 Å
   Ti: 6 O at 1.85–2.08 Å
   Cu: 4 O at 1.94–1.98 Å
   O: 2 Ti at 1.85–2.08 Å, 1 Cu at 1.94–1.98 Å, 0 to 1 Mg at 2.04–2.37 Å

c) P1, 210.9 Å³ per formula unit, relative energy 70.7 kcal/mol
   Mg: 6 O at 1.98–2.27 Å
   Ti: 6 O at 1.80–2.27 Å, 0 to 1 Cu at 2.50–2.54 Å
   Cu: 4 to 5 O at 1.91–2.15 Å, 0 to 2 Ti at 2.50–2.54 Å
   O: 2 Ti at 1.80–2.27 Å, 0 to 1 Mg at 1.98–2.27 Å, 0 to 2 Cu at 1.91–2.15 Å

---

MgCu3V2O8 polymorphs (±9 kJ/mol)

1) P-1, 153.6 Å³ per formula unit, energy above the lowest 0.0 kJ/mol; a = 5.094 Å, b = 5.217 Å, c = 6.270 Å, α = 92.9 °, β = 90.8 °, γ = 112.6 °
   Mg (0.500, 0.500, 0.500): 6 O at 2.07–2.13 Å
   V (0.865, 0.160, 0.746): 4 O at 1.68–1.79 Å, 1 Cu at 2.68 Å
   Cu (0.819, 0.146, 0.236): 4 O at 1.96–2.21 Å, 1 V at 2.68 Å
   Cu (0.500, 0.500, 0.000): 6 O at 1.97–2.40 Å
   O (0.746, 0.265, 0.528): 1 V at 1.68 Å, 1 Cu at 1.99 Å, 1 Mg at 2.07 Å
   O (0.728, 0.268, 0.965): 1 V at 1.71 Å, 2 Cu at 1.96–1.98 Å
   O (0.754, 0.703, 0.245): 1 V at 1.79 Å, 2 Cu at 1.97–2.21 Å, 1 Mg at 2.13 Å
   O (0.748, 0.801, 0.729): 1 V at 1.73 Å, 1 Mg at 2.08 Å, 2 Cu at 2.12–2.40 Å

2) P-1, 190.2 Å³ per formula unit, energy above the lowest 103.6 kJ/mol; a = 4.859 Å, b = 6.167 Å, c = 6.873 Å, α = 109.8 °, β = 94.4 °, γ = 97.9 °
   Mg (0.000, 0.000, 0.500): 6 O at 2.05–2.15 Å
   V (0.467, 0.109, 0.790): 4 O at 1.71–1.74 Å
   Cu (0.670, 0.437, 0.343): 3 O at 1.83–2.38 Å
   Cu (0.000, 0.000, 0.000): 4 O at 1.97 Å
   O (0.247, 0.844, 0.649): 1 V at 1.74 Å, 1 Cu at 1.85 Å, 1 Mg at 2.05 Å
   O (0.824, 0.105, 0.788): 1 V at 1.74 Å, 1 Cu at 1.97 Å, 1 Mg at 2.15 Å
   O (0.636, 0.796, 0.967): 1 V at 1.71 Å, 2 Cu at 1.98–2.38 Å
   O (0.346, 0.265, 0.648): 1 V at 1.71 Å, 1 Cu at 1.83 Å, 1 Mg at 2.10 Å

---

MgCu3V4O12 polymorphs (±13 kJ/mol)

a) Im-3, 187.9 Å³ per formula unit, energy above the lowest 0.0 kJ/mol; a = 7.216 Å
   Mg: 12 O at 2.52 Å
   V: 6 O at 1.91 Å
   Cu: 4 O at 1.95 Å
   O: 2 V at 1.91 Å, 1 Cu at 1.95 Å, 1 Mg at 2.52 Å

b) Imm2, 192.3 Å³ per formula unit, energy above the lowest 5.9 kJ/mol; a = 7.237 Å, b = 7.241 Å, c = 7.338 Å
   Mg: 6 O at 2.07–2.08 Å
   V: 6 O at 1.71–2.16 Å
   Cu: 4 O at 1.93–2.39 Å
   O: 2 V at 1.71–2.16 Å, 0 to 2 Cu at 1.93–2.39 Å, 0 to 1 Mg at 2.07–2.08 Å